## Crystal structures (calculated, from a machine-learned potential, ±0.05 eV/atom)

### BC7
Space group P-43m (No. 215), 8 atoms in the conventional cell
Cell: a = 3.606 Å
B ×1 at 0.0000 0.0000 0.0000; neighbours 4 C at 1.59 Å
C ×3 at 0.0000 0.5000 0.5000; neighbours 4 C at 1.55 Å
C ×4 at 0.7451 0.7451 0.2549; neighbours 3 C at 1.55 Å, 1 B at 1.59 Å
Volume 46.9 Å³ per formula unit, formation energy 0.205 eV/atom

### Tl3Mo10O30
Space group C2/m (No. 12), 86 atoms in the conventional cell
Cell: a = 18.374 Å, b = 7.540 Å, c = 9.974 Å, β = 118.26 °
Tl ×4 at 0.1923 0.0000 0.7297; neighbours 7 O at 2.65–3.06 Å
Tl ×2 at 0.5000 0.0000 0.5000; neighbours 6 O at 2.86–2.96 Å
Mo ×8 at 0.4215 0.2443 0.0416; neighbours 6 O at 1.69–2.30 Å
Mo ×8 at 0.3607 0.7500 0.6558; neighbours 6 O at 1.68–2.36 Å
Mo ×4 at 0.2248 0.0000 0.1739; neighbours 6 O at 1.70–2.28 Å
O ×4 at 0.3430 0.5000 0.6908; neighbours 3 Mo at 1.97–2.23 Å
O ×8 at 0.0999 0.7411 0.8114; neighbours 1 Mo at 1.69 Å, 1 Tl at 2.94 Å
O ×4 at 0.4214 0.0000 0.0098; neighbours 2 Mo at 1.87 Å
O ×8 at 0.4119 0.7209 0.5551; neighbours 1 Mo at 1.68 Å, 2 Tl at 2.86–3.06 Å
O ×4 at 0.0891 0.0000 0.9930; neighbours 3 Mo at 1.95–2.28 Å
O ×4 at 0.2496 0.0000 0.0281; neighbours 1 Mo at 1.72 Å, 1 Tl at 2.65 Å
O ×4 at 0.3580 0.0000 0.6715; neighbours 2 Mo at 1.89 Å
O ×8 at 0.0384 0.2450 0.1447; neighbours 3 Mo at 1.89–2.30 Å
O ×8 at 0.1854 0.2442 0.1604; neighbours 3 Mo at 1.96–2.36 Å, 1 Tl at 2.76 Å
O ×4 at 0.3174 0.0000 0.3353; neighbours 1 Mo at 1.70 Å, 1 Tl at 2.96 Å
O ×4 at 0.2500 0.2500 0.5000; neighbours 2 Mo at 1.89 Å
Volume 608.6 Å³ per formula unit, formation energy -1.882 eV/atom

### MgCuPr2O4
Space group Cm (No. 8), 16 atoms in the conventional cell
Cell: a = 14.599 Å, b = 3.626 Å, c = 4.586 Å, β = 100.15 °
Pr ×2 at 0.8520 0.5000 0.4962; neighbours 6 O at 2.37–2.44 Å
Pr ×2 at 0.5804 0.0000 0.3424; neighbours 5 O at 2.31–2.63 Å
Mg ×2 at 0.7463 0.0000 0.9418; neighbours 5 O at 1.96–2.33 Å
Cu ×2 at 0.5377 0.5000 0.8425; neighbours 3 O at 1.97–2.09 Å
O ×2 at 0.7443 0.0000 0.4337; neighbours 2 Mg at 2.26–2.33 Å, 3 Pr at 2.36–2.38 Å
O ×2 at 0.8062 0.5000 0.9676; neighbours 2 Mg at 2.01 Å, 2 Pr at 2.37–2.40 Å
O ×2 at 0.9600 0.0000 0.4459; neighbours 1 Cu at 1.97 Å, 4 Pr at 2.44–2.63 Å
O ×2 at 0.6101 0.0000 0.8632; neighbours 1 Mg at 1.96 Å, 2 Cu at 2.09 Å, 2 Pr at 2.31–2.35 Å
Volume 119.5 Å³ per formula unit, formation energy -2.633 eV/atom

### NbPt2
Space group P-3m1 (No. 164), 3 atoms in the conventional cell
Cell: a = 2.812 Å, c = 6.856 Å
Nb ×1 at 0.0000 0.0000 0.5000; neighbours 6 Pt at 2.78 Å, 6 Nb at 2.81 Å
Pt ×2 at 0.3333 0.6667 0.1714; neighbours 3 Nb at 2.78 Å, 9 Pt at 2.81–2.86 Å
Volume 47.0 Å³ per formula unit, formation energy -0.373 eV/atom